# Relaxed crystal structures (calculated, from a machine-learned potential, ±0.05 eV/atom)

### Ba3Yb2TeO5
Space group P4/mmm (No. 123), 11 atoms in the conventional cell
Cell: a = 4.353 Å, c = 11.674 Å
Ba ×1 at 0.5000 0.5000 0.0000; neighbours 12 O at 3.08–3.19 Å
Ba ×2 at 0.5000 0.5000 0.6623; neighbours 4 O at 2.71 Å, 4 Te at 3.61 Å
Yb ×2 at 0.0000 0.0000 0.8214; neighbours 5 O at 2.08–2.19 Å, 1 Te at 3.75 Å
Te ×1 at 0.0000 0.0000 0.5000; neighbours 8 Ba at 3.61 Å, 2 Yb at 3.75 Å
O ×4 at 0.0000 0.5000 0.8002; neighbours 2 Yb at 2.19 Å, 4 Ba at 2.71–3.19 Å
O ×1 at 0.0000 0.0000 0.0000; neighbours 2 Yb at 2.08 Å, 4 Ba at 3.08 Å
Volume 221.2 Å³ per formula unit, formation energy -3.152 eV/atom

### RuSn2
Space group I4/mcm (No. 140), 12 atoms in the conventional cell
Cell: a = 6.334 Å, c = 5.726 Å
Sn ×8 at 0.1623 0.6623 0.5000; neighbours 4 Ru at 2.77 Å, 7 Sn at 2.91–3.36 Å
Ru ×4 at 0.0000 0.0000 0.7500; neighbours 8 Sn at 2.77 Å, 2 Ru at 2.86 Å
Volume 57.4 Å³ per formula unit, formation energy -0.196 eV/atom
Same arrangement of atoms: Mg2Pt, RhSn2